## Crystal structures (computed, from a machine-learned potential, ±1.2 kcal/mol per atom)

Ba7Ge39
Space group Cmc2_1 (No. 36), 184 atoms in the conventional cell
Cell: a = 29.162 Å, b = 11.222 Å, c = 12.795 Å
Ba ×4 at 0.5000 0.7097 0.2527; neighbours 15 Ge at 3.37–3.70 Å, 2 Ba at 4.15 Å
Ba ×8 at 0.0707 0.7100 0.2391; neighbours 16 Ge at 3.36–4.19 Å, 2 Ba at 4.12–4.15 Å
Ba ×8 at 0.3581 0.7095 0.2316; neighbours 15 Ge at 3.37–3.80 Å, 2 Ba at 4.15–4.24 Å
Ba ×8 at 0.2129 0.7123 0.2443; neighbours 17 Ge at 3.37–4.16 Å, 2 Ba at 4.15–4.24 Å
Ge ×4 at 0.5000 0.4318 0.1465; neighbours 4 Ge at 2.50–2.57 Å, 3 Ba at 3.40–3.44 Å
Ge ×4 at 0.5000 0.9704 0.5796; neighbours 4 Ge at 2.50–2.57 Å, 2 Ba at 3.54 Å
Ge ×4 at 0.5000 0.4161 0.3470; neighbours 3 Ge at 2.55–2.57 Å, 3 Ba at 3.39–3.51 Å
Ge ×4 at 0.5000 0.7500 0.5253; neighbours 4 Ge at 2.56–2.58 Å, 3 Ba at 3.45–3.52 Å
Ge ×4 at 0.5000 0.9505 0.8968; neighbours 3 Ge at 2.50–2.56 Å, 2 Ba at 3.40 Å
Ge ×8 at 0.4282 0.9261 0.1414; neighbours 4 Ge at 2.52–2.59 Å, 3 Ba at 3.38–3.51 Å
Ge ×8 at 0.1418 0.9151 0.1374; neighbours 3 Ge at 2.52–2.57 Å, 3 Ba at 3.36–3.52 Å
Ge ×8 at 0.1386 0.7514 0.4552; neighbours 4 Ge at 2.54–2.60 Å, 3 Ba at 3.43–3.57 Å
Ge ×8 at 0.0710 0.9653 0.5840; neighbours 4 Ge at 2.48–2.62 Å, 3 Ba at 3.42–4.15 Å
Ge ×8 at 0.2871 0.9289 0.1426; neighbours 4 Ge at 2.52–2.56 Å, 3 Ba at 3.41–3.50 Å
Ge ×8 at 0.4300 0.9272 0.3405; neighbours 4 Ge at 2.52–2.57 Å, 3 Ba at 3.37–3.51 Å
Ge ×8 at 0.3583 0.9693 0.9033; neighbours 4 Ge at 2.50–2.57 Å, 2 Ba at 3.55–3.57 Å
Ge ×8 at 0.0707 0.9652 0.9002; neighbours 4 Ge at 2.48–2.60 Å, 3 Ba at 3.41–4.19 Å
Ge ×8 at 0.3576 0.9518 0.5863; neighbours 3 Ge at 2.50–2.57 Å, 2 Ba at 3.39–3.42 Å
Ge ×8 at 0.2135 0.9739 0.5855; neighbours 4 Ge at 2.49–2.57 Å, 3 Ba at 3.48–4.07 Å
Ge ×8 at 0.1422 0.9343 0.3373; neighbours 4 Ge at 2.50–2.57 Å, 3 Ba at 3.37–3.50 Å
Ge ×8 at 0.2860 0.9293 0.3416; neighbours 4 Ge at 2.52–2.59 Å, 3 Ba at 3.41–3.53 Å
Ge ×8 at 0.2133 0.9617 0.8995; neighbours 4 Ge at 2.49–2.64 Å, 3 Ba at 3.52–4.16 Å
Ge ×8 at 0.2196 0.7552 0.5277; neighbours 4 Ge at 2.54–2.59 Å, 3 Ba at 3.42–3.66 Å
Ge ×8 at 0.4155 0.7511 0.4650; neighbours 3 Ge at 2.57–2.60 Å, 3 Ba at 3.45–3.70 Å
Ge ×8 at 0.3044 0.7550 0.4681; neighbours 3 Ge at 2.59–2.64 Å, 3 Ba at 3.44–3.94 Å
Ge ×8 at 0.0536 0.7498 0.5168; neighbours 3 Ge at 2.59–2.62 Å, 3 Ba at 3.43–3.80 Å
Volume 1046.8 Å³ per formula unit, formation energy -228 kcal/mol

Cs2CaH4
Space group I4/mmm (No. 139), 14 atoms in the conventional cell
Cell: a = 4.540 Å, c = 15.299 Å
Cs ×4 at 0.0000 0.0000 0.6485; neighbours 9 H at 3.09–3.21 Å
Ca ×2 at 0.5000 0.5000 0.5000; neighbours 6 H at 2.27–2.29 Å
H ×4 at 0.0000 0.0000 0.8504; neighbours 1 Ca at 2.29 Å, 5 Cs at 3.09–3.21 Å
H ×4 at 0.0000 0.5000 0.5000; neighbours 2 Ca at 2.27 Å, 4 Cs at 3.21 Å
Volume 157.7 Å³ per formula unit, formation energy -70 kcal/mol
Same arrangement of atoms: Tl2UO4, Cs2UO4, Eu2TiO4, K2NiF4

## Crystal structures (±3 kJ/mol per atom)

### Li5Fe5Si7O24
Space group P1 (No. 1), 41 atoms in the conventional cell
Cell: a = 7.613 Å, b = 7.693 Å, c = 9.107 Å, α = 89.96 °, β = 88.09 °, γ = 89.34 °
Li ×1 at 0.6177 0.2840 0.2402; neighbours 4 O at 1.89–2.15 Å
Li ×1 at 0.5418 0.8590 0.7838; neighbours 3 O at 1.91–1.98 Å
Li ×1 at 0.2936 0.5536 0.7344; neighbours 4 O at 1.94–2.09 Å
Li ×1 at 0.1554 0.0446 0.0231; neighbours 4 O at 1.88–2.00 Å
Li ×1 at 0.9493 0.3487 0.9505; neighbours 4 O at 1.95–2.17 Å
Fe ×1 at 0.6035 0.1446 0.9792; neighbours 4 O at 1.82–1.87 Å
Fe ×1 at 0.6049 0.5879 0.0042; neighbours 4 O at 1.84–1.87 Å
Fe ×1 at 0.4391 0.4062 0.4849; neighbours 4 O at 1.82–1.89 Å
Fe ×1 at 0.2806 0.1325 0.7569; neighbours 4 O at 1.79–1.96 Å
Fe ×1 at 0.1699 0.6217 0.0157; neighbours 4 O at 1.80–1.91 Å
Si ×1 at 0.8962 0.0538 0.7271; neighbours 4 O at 1.60–1.64 Å
Si ×1 at 0.8934 0.6654 0.7438; neighbours 4 O at 1.60–1.63 Å
Si ×1 at 0.8627 0.3636 0.5056; neighbours 4 O at 1.61–1.62 Å
Si ×1 at 0.6700 0.8791 0.2641; neighbours 4 O at 1.60–1.63 Å
Si ×1 at 0.3698 0.8352 0.4988; neighbours 4 O at 1.61 Å
Si ×1 at 0.1476 0.3169 0.2582; neighbours 4 O at 1.61–1.63 Å
Si ×1 at 0.0660 0.9122 0.2771; neighbours 4 O at 1.59–1.64 Å
O ×1 at 0.0185 0.3975 0.3850; neighbours 2 Si at 1.61 Å
O ×1 at 0.9481 0.8553 0.6789; neighbours 2 Si at 1.63 Å
O ×1 at 0.8599 0.5275 0.6152; neighbours 2 Si at 1.61 Å
O ×1 at 0.8673 0.8744 0.3286; neighbours 2 Si at 1.60–1.63 Å
O ×1 at 0.9099 0.1809 0.5855; neighbours 2 Si at 1.62 Å
O ×1 at 0.7032 0.0572 0.8032; neighbours 1 Si at 1.60 Å, 1 Fe at 1.87 Å, 1 Li at 1.98 Å
O ×1 at 0.7169 0.6943 0.8417; neighbours 1 Si at 1.60 Å, 1 Fe at 1.87 Å, 1 Li at 1.91 Å
O ×1 at 0.6286 0.7028 0.1794; neighbours 1 Si at 1.60 Å, 1 Fe at 1.84 Å
O ×1 at 0.6747 0.3507 0.4319; neighbours 1 Si at 1.61 Å, 1 Fe at 1.89 Å, 1 Li at 1.89 Å
O ×1 at 0.6542 0.0503 0.1621; neighbours 1 Si at 1.62 Å, 1 Fe at 1.87 Å, 1 Li at 1.95 Å
O ×1 at 0.6897 0.3627 0.0205; neighbours 2 Fe at 1.85 Å, 2 Li at 2.06–2.15 Å
O ×1 at 0.5383 0.9056 0.4061; neighbours 2 Si at 1.61 Å
O ×1 at 0.3750 0.1068 0.9384; neighbours 2 Fe at 1.82–1.83 Å, 1 Li at 1.88 Å
O ×1 at 0.3910 0.6338 0.5418; neighbours 1 Si at 1.61 Å, 1 Fe at 1.86 Å, 1 Li at 1.98 Å
O ×1 at 0.3567 0.9334 0.6554; neighbours 1 Si at 1.61 Å, 1 Fe at 1.87 Å, 1 Li at 1.94 Å
O ×1 at 0.3858 0.6207 0.9285; neighbours 2 Fe at 1.80–1.84 Å, 1 Li at 1.99 Å
O ×1 at 0.3405 0.3232 0.6550; neighbours 2 Fe at 1.79–1.82 Å, 1 Li at 1.94 Å
O ×1 at 0.3495 0.3345 0.3037; neighbours 1 Si at 1.61 Å, 1 Fe at 1.89 Å, 1 Li at 2.13 Å
O ×1 at 0.1952 0.8635 0.4054; neighbours 2 Si at 1.59–1.61 Å
O ×1 at 0.1158 0.8210 0.1210; neighbours 1 Si at 1.62 Å, 1 Fe at 1.84 Å, 1 Li at 1.96 Å
O ×1 at 0.0399 0.1267 0.8412; neighbours 1 Si at 1.64 Å, 1 Fe at 1.96 Å, 2 Li at 2.00–2.08 Å
O ×1 at 0.1097 0.4099 0.1036; neighbours 1 Si at 1.61 Å, 1 Fe at 1.87 Å, 1 Li at 1.95 Å
O ×1 at 0.0935 0.1156 0.2294; neighbours 2 Si at 1.63 Å, 1 Li at 2.00 Å
O ×1 at 0.0474 0.5792 0.8402; neighbours 1 Si at 1.62 Å, 1 Fe at 1.91 Å, 2 Li at 2.09–2.17 Å
Volume 533.0 Å³ per formula unit, formation energy -10038 kJ/mol

### PdMn2N4O8
Space group C2/m (No. 12), 30 atoms in the conventional cell
Cell: a = 10.284 Å, b = 8.689 Å, c = 4.939 Å, β = 106.03 °
Mn ×4 at 0.8057 0.5000 0.4428; neighbours 4 O at 1.59–1.71 Å
Pd ×2 at 0.5000 0.5000 0.0000; neighbours 2 O at 1.98 Å, 4 N at 2.07 Å
N ×8 at 0.6052 0.6689 0.8532; neighbours 1 Pd at 2.07 Å
O ×8 at 0.6360 0.8500 0.3792; neighbours 1 Mn at 1.59 Å
O ×4 at 0.8478 0.5000 0.1561; neighbours 1 Mn at 1.59 Å
O ×4 at 0.3662 0.5000 0.6250; neighbours 1 Mn at 1.71 Å, 1 Pd at 1.98 Å
Volume 212.1 Å³ per formula unit, formation energy 997 kJ/mol

### CoAsO5
Space group P-1 (No. 2), 56 atoms in the conventional cell
Cell: a = 6.336 Å, b = 7.532 Å, c = 13.293 Å, α = 90.29 °, β = 98.49 °, γ = 98.31 °
Co ×2 at 0.5810 0.8938 0.9302; neighbours 6 O at 1.63–1.98 Å
Co ×2 at 0.6582 0.8668 0.5537; neighbours 6 O at 1.60–2.16 Å
Co ×2 at 0.8662 0.6025 0.4299; neighbours 6 O at 1.63–2.02 Å
Co ×2 at 0.8692 0.6424 0.0508; neighbours 6 O at 1.84–2.14 Å
As ×2 at 0.0639 0.9406 0.8730; neighbours 4 O at 1.64–1.76 Å
As ×2 at 0.1774 0.8113 0.6068; neighbours 4 O at 1.67–1.73 Å
As ×2 at 0.3464 0.5455 0.3651; neighbours 4 O at 1.64–1.77 Å
As ×2 at 0.3951 0.6935 0.1213; neighbours 5 O at 1.68–2.08 Å
O ×2 at 0.3077 0.9330 0.9551; neighbours 1 As at 1.76 Å, 2 Co at 1.87–1.98 Å
O ×2 at 0.8727 0.8456 0.9455; neighbours 1 As at 1.74 Å, 2 Co at 1.92–2.08 Å
O ×2 at 0.4979 0.7713 0.8264; neighbours 1 Co at 1.63 Å
O ×2 at 0.5808 0.6614 0.4350; neighbours 1 As at 1.74 Å, 2 Co at 1.93–2.16 Å
O ×2 at 0.3590 0.9065 0.5348; neighbours 1 As at 1.69 Å, 2 Co at 1.94–2.09 Å
O ×2 at 0.6350 0.6681 0.6489; neighbours 1 As at 1.64 Å, 1 Co at 1.97 Å
O ×2 at 0.7523 0.0007 0.6490; neighbours 1 Co at 1.60 Å
O ×2 at 0.9400 0.8046 0.5230; neighbours 1 As at 1.73 Å, 2 Co at 1.92–2.01 Å
O ×2 at 0.9009 0.7241 0.3309; neighbours 1 Co at 1.63 Å
O ×2 at 0.5571 0.7024 0.0214; neighbours 1 As at 1.79 Å, 2 Co at 1.89–2.07 Å
O ×2 at 0.7483 0.5154 0.1515; neighbours 1 O at 1.37 Å, 1 Co at 1.84 Å
O ×2 at 0.9547 0.8495 0.1523; neighbours 1 As at 1.64 Å, 1 Co at 2.02 Å
O ×2 at 0.0281 0.7785 0.7832; neighbours 1 As at 1.67 Å
O ×2 at 0.2097 0.9629 0.7022; neighbours 1 As at 1.67 Å
O ×2 at 0.2093 0.6060 0.6501; neighbours 1 As at 1.68 Å, 1 Co at 1.85 Å
O ×2 at 0.1595 0.5602 0.4508; neighbours 1 As at 1.77 Å, 2 Co at 1.91–2.02 Å
O ×2 at 0.2716 0.6464 0.2571; neighbours 2 As at 1.67–2.08 Å
O ×2 at 0.3941 0.9083 0.1558; neighbours 1 As at 1.68 Å, 1 Co at 1.89 Å
O ×2 at 0.1645 0.5731 0.0583; neighbours 1 As at 1.70 Å, 2 Co at 2.00–2.14 Å
O ×2 at 0.5815 0.5625 0.1952; neighbours 1 O at 1.37 Å, 1 As at 1.83 Å
Volume 77.6 Å³ per formula unit, formation energy -564 kJ/mol